Relaxed crystal structures (computed, ±0.05 eV/atom)

Ba2GeTe2Se2
Space group P2_1/m (No. 11), 14 atoms in the conventional cell
Cell: a = 7.385 Å, b = 7.143 Å, c = 9.230 Å, β = 108.35 °
Ba ×2 at 0.7715 0.2500 0.9440
Ba ×2 at 0.7783 0.2500 0.4438
Ge ×2 at 0.2164 0.2500 0.3026
Te ×2 at 0.3925 0.2500 0.1031
Te ×2 at 0.3884 0.2500 0.5907
Se ×4 at 0.0042 0.5047 0.2472
Volume 231.1 Å³ per formula unit, formation energy -1.451 eV/atom

Li9Co5Mn2O16
Space group C2/m (No. 12), 64 atoms in the conventional cell
Cell: a = 19.069 Å, b = 5.644 Å, c = 4.867 Å, β = 99.76 °
Li ×8 at 0.6125 0.2405 0.2384
Li ×4 at 0.6173 0.5000 0.7468
Li ×4 at 0.6129 0.0000 0.7586
Li ×2 at 0.5000 0.0000 0.0000
Mn ×4 at 0.7495 0.0000 0.5003
Co ×2 at 0.5000 0.5000 0.0000
Co ×4 at 0.5000 0.2477 0.5000
Co ×4 at 0.7500 0.7500 0.0000
O ×8 at 0.6953 0.2519 0.6301
O ×8 at 0.4441 0.2652 0.1346
O ×4 at 0.6967 0.5000 0.1330
O ×4 at 0.4450 0.5000 0.6329
O ×4 at 0.6954 0.0000 0.1305
O ×4 at 0.4425 0.0000 0.6072
Volume 258.1 Å³ per formula unit, formation energy -1.856 eV/atom

Li7Ni8O16
Space group P1 (No. 1), 31 atoms in the conventional cell
Cell: a = 6.337 Å, b = 6.578 Å, c = 7.360 Å, α = 64.81 °, β = 76.38 °, γ = 73.28 °
Li ×1 at 0.5028 0.4998 0.4978
Li ×1 at 0.7604 0.2383 0.2503
Li ×1 at 0.3754 0.6231 0.1202
Li ×1 at 0.2457 0.7579 0.7495
Li ×1 at 0.8779 0.1190 0.6445
Li ×1 at 0.1183 0.8784 0.3633
Li ×1 at 0.6328 0.3669 0.8769
Ni ×1 at 0.6843 0.8119 0.5653
Ni ×1 at 0.1875 0.3113 0.0622
Ni ×1 at 0.4336 0.0637 0.8117
Ni ×1 at 0.0614 0.4367 0.6887
Ni ×1 at 0.9378 0.5622 0.3125
Ni ×1 at 0.5640 0.9406 0.1870
Ni ×1 at 0.8126 0.6896 0.9378
Ni ×1 at 0.3145 0.1886 0.4348
O ×1 at 0.3191 0.4054 0.7915
O ×1 at 0.8202 0.8954 0.2985
O ×1 at 0.0544 0.2198 0.3311
O ×1 at 0.0893 0.6172 0.0436
O ×1 at 0.5452 0.7267 0.8370
O ×1 at 0.6893 0.0274 0.9140
O ×1 at 0.5736 0.1547 0.5382
O ×1 at 0.8016 0.4706 0.5875
O ×1 at 0.1951 0.5304 0.4138
O ×1 at 0.4272 0.8473 0.4579
O ×1 at 0.2967 0.9992 0.0856
O ×1 at 0.4468 0.2817 0.1620
O ×1 at 0.9275 0.3568 0.9596
O ×1 at 0.9443 0.7796 0.6692
O ×1 at 0.1811 0.1018 0.7006
O ×1 at 0.6798 0.5979 0.2074
Volume 263.6 Å³ per formula unit, formation energy -1.482 eV/atom

Sr2TbCrO6
Space group Fm-3m (No. 225), 40 atoms in the conventional cell
Cell: a = 8.017 Å
Sr ×8 at 0.7500 0.7500 0.2500
Tb ×4 at 0.5000 0.5000 0.5000
Cr ×4 at 0.5000 0.0000 0.5000
O ×24 at 0.2373 0.0000 0.0000
Volume 128.8 Å³ per formula unit, formation energy -2.948 eV/atom

Na2Li3AlTi3P6O24
Space group R3 (No. 146), 117 atoms in the conventional cell
Cell: a = 8.327 Å, c = 22.151 Å
Na ×3 at 0.6667 0.3333 0.3372
Na ×3 at 0.0000 0.0000 0.4951
Li ×9 at 0.2988 0.3286 0.5513
Ti ×3 at 0.0000 0.0000 0.6485
Ti ×3 at 0.6667 0.3333 0.4831
Ti ×3 at 0.0000 0.0000 0.3580
Al ×3 at 0.3333 0.6667 0.5159
P ×9 at 0.3737 0.0370 0.5850
P ×9 at 0.3328 0.3782 0.4207
O ×9 at 0.4144 0.8802 0.5693
O ×9 at 0.1616 0.9524 0.5851
O ×9 at 0.4443 0.1944 0.5371
O ×9 at 0.8821 0.3448 0.6449
O ×9 at 0.2722 0.4521 0.4744
O ×9 at 0.5285 0.4067 0.4350
O ×9 at 0.5239 0.8763 0.3615
O ×9 at 0.1966 0.1731 0.4170
Volume 443.4 Å³ per formula unit, formation energy -2.797 eV/atom

Mg2SmMo3S8
Space group R-3m (No. 166), 42 atoms in the conventional cell
Cell: a = 7.441 Å, c = 18.457 Å
Sm ×3 at 0.3333 0.6667 0.1667
Mg ×6 at 0.6667 0.3333 0.2085
Mo ×9 at 0.1667 0.3333 0.3333
S ×6 at 0.6667 0.3333 0.0735
S ×18 at 0.1716 0.3431 0.0722
Volume 295.0 Å³ per formula unit, formation energy -1.088 eV/atom

Ba2MgCu3NdO7
Space group Imm2 (No. 44), 28 atoms in the conventional cell
Cell: a = 3.683 Å, b = 3.918 Å, c = 28.126 Å
Ba ×2 at 0.0000 0.5000 0.5908
Ba ×2 at 0.5000 0.0000 0.2411
Nd ×2 at 0.0000 0.5000 0.4534
Mg ×2 at 0.0000 0.5000 0.3342
Cu ×2 at 0.5000 0.0000 0.5195
Cu ×2 at 0.5000 0.0000 0.3766
Cu ×2 at 0.5000 0.0000 0.6651
O ×2 at 0.5000 0.0000 0.5919
O ×2 at 0.5000 0.5000 0.2980
O ×2 at 0.5000 0.5000 0.5101
O ×2 at 0.5000 0.5000 0.3985
O ×2 at 0.0000 0.0000 0.4889
O ×2 at 0.0000 0.0000 0.3596
O ×2 at 0.5000 0.5000 0.6780
Volume 202.9 Å³ per formula unit, formation energy -2.111 eV/atom

HoSn3
Space group Pm-3m (No. 221), 4 atoms in the conventional cell
Cell: a = 4.629 Å
Ho ×1 at 0.5000 0.5000 0.5000
Sn ×3 at 0.0000 0.5000 0.0000
Volume 99.2 Å³ per formula unit, formation energy -0.509 eV/atom